Ca4Al6O13 polymorphs (computed, machine-learned potential, ±4 kcal/mol)

A) I-43m, 301.4 Å³ per formula unit, energy above the lowest 86.9 kcal/mol
   Ca: 4 O at 2.31–2.46 Å
   Al: 4 O at 1.74 Å
   O: 0 to 2 Al at 1.74 Å, 1 to 4 Ca at 2.31–2.46 Å
B) I-43m, 338.8 Å³ per formula unit, energy above the lowest 13.2 kcal/mol
   Ca: 4 O at 2.26–2.35 Å
   Al: 4 O at 1.75 Å
   O: 1 to 4 Ca at 2.26–2.35 Å, 0 to 2 Al at 1.75 Å
C) Pbcn, 245.0 Å³ per formula unit, energy above the lowest 0.0 kcal/mol
   Ca: 9 to 10 O at 2.32–2.94 Å
   Al: 4 to 6 O at 1.73–2.08 Å
   O: 2 to 3 Al at 1.73–2.08 Å, 1 to 4 Ca at 2.32–2.94 Å

Ca4Al6WO16 polymorphs

1) Aea2, 394.2 Å³ per formula unit, energy above the lowest 0.0 kcal/mol
   Ca: 6 to 7 O at 2.30–3.00 Å
   Al: 4 O at 1.71–1.77 Å
   W: 4 O at 1.76–1.79 Å
   O: 0 to 2 Al at 1.71–1.77 Å, 1 to 2 Ca at 2.30–3.00 Å, 0 to 1 W at 1.76–1.79 Å
2) Fmm2, 313.8 Å³ per formula unit, energy above the lowest 143.6 kcal/mol
   Ca: 7 to 8 O at 2.31–3.13 Å
   Al: 5 to 6 O at 1.77–2.11 Å
   W: 8 O at 1.95–2.35 Å
   O: 0 to 1 W at 1.95–2.35 Å, 1 to 3 Al at 1.77–2.11 Å, 1 to 2 Ca at 2.31–3.13 Å
3) I-43m, 407.3 Å³ per formula unit, energy above the lowest 17.3 kcal/mol
   Ca: 7 O at 2.29–2.99 Å
   Al: 4 O at 1.74 Å
   W: 4 O at 1.77 Å
   O: 0 to 2 Al at 1.74 Å, 1 to 2 Ca at 2.29–2.99 Å, 0 to 1 W at 1.77 Å
4) P1, 391.9 Å³ per formula unit, energy above the lowest 2.0 kcal/mol
   Ca: 6 to 8 O at 2.25–3.08 Å
   Al: 4 O at 1.71–1.76 Å
   W: 4 O at 1.76–1.79 Å
   O: 0 to 2 Al at 1.71–1.76 Å, 1 to 2 Ca at 2.25–3.08 Å, 0 to 1 W at 1.76–1.79 Å

Ca4Bi6O13 polymorphs (±15 kJ/mol)

1) P1, 380.9 Å³ per formula unit, energy above the lowest 402.5 kJ/mol; a = 3.683 Å, b = 4.577 Å, c = 22.596 Å, α = 89.2 °, β = 89.7 °, γ = 89.7 °
   Ca: 5 to 6 O at 2.20–2.90 Å
   Bi: 4 to 5 O at 2.07–2.85 Å
   O: 0 to 4 Bi at 2.07–2.85 Å, 0 to 6 Ca at 2.20–2.90 Å

2) Pm, 367.9 Å³ per formula unit, energy above the lowest 0.0 kJ/mol; a = 5.913 Å, b = 7.195 Å, c = 9.138 Å, β = 108.9 °
   Ca: 7 O at 2.36–2.53 Å
   Bi: 3 to 5 O at 2.04–2.64 Å
   O: 1 to 3 Bi at 2.04–2.64 Å, 0 to 4 Ca at 2.36–2.53 Å

3) Amm2, 367.9 Å³ per formula unit, energy above the lowest 0.0 kJ/mol; a = 7.195 Å, b = 17.296 Å, c = 5.913 Å
   Ca: 7 O at 2.36–2.53 Å
   Bi: 3 to 5 O at 2.04–2.64 Å
   O: 1 to 3 Bi at 2.04–2.64 Å, 0 to 4 Ca at 2.36–2.53 Å